Ternary sulfides from Tl2S and sulfides of group 14 (computed, ±20 kJ/mol)

{"element": "Si", "reaction": "SiS2 + 2 Tl2S → Tl4SiS4", "energy per formula unit of product (kJ/mol)": "-75"}
{"element": "Ge", "reaction": "GeS2 + 2 Tl2S → Tl4GeS4", "energy per formula unit of product (kJ/mol)": "-64"}
{"element": "Sn", "reaction": "SnS2 + 2 Tl2S → Tl4SnS4", "energy per formula unit of product (kJ/mol)": "-40"}

Ternary fluorides from TlF and fluorides of group 14 (±0.07 eV)

| element | reaction | reaction energy per formula unit formed (eV) | change in volume (%) |
| --- | --- | --- | --- |
| Si | SiF4 + 2 TlF -> Tl2SiF6 | -1.34 | -6.7 |
| Ge | GeF4 + 2 TlF -> Tl2GeF6 | -1.92 | -12.6 |
| Sn | SnF4 + 2 TlF -> Tl2SnF6 | -1.61 | 1.8 |